Relaxed crystal structures (computed, from a machine-learned potential, ±1.2 kcal/mol per atom)

LiHoP4O12
Space group C2/c (No. 15), 72 atoms in the conventional cell
Cell: a = 16.148 Å, b = 6.974 Å, c = 9.506 Å, β = 126.00 °
Li ×4 at 0.0000 0.7066 0.7500; neighbours 4 O at 1.95–1.97 Å
Ho ×4 at 0.0000 0.2038 0.7500; neighbours 8 O at 2.27–2.48 Å
P ×8 at 0.8625 0.4479 0.3400; neighbours 4 O at 1.48–1.59 Å
P ×8 at 0.1463 0.1498 0.5970; neighbours 4 O at 1.48–1.60 Å
O ×8 at 0.8432 0.6252 0.4210; neighbours 2 P at 1.58–1.60 Å
O ×8 at 0.0641 0.4979 0.2017; neighbours 1 P at 1.49 Å, 1 Li at 1.97 Å, 1 Ho at 2.48 Å
O ×8 at 0.0695 0.9163 0.9159; neighbours 1 P at 1.48 Å, 1 Li at 1.95 Å, 1 Ho at 2.38 Å
O ×8 at 0.8864 0.2821 0.4559; neighbours 1 P at 1.48 Å, 1 Ho at 2.33 Å
O ×8 at 0.8710 0.8840 0.2685; neighbours 1 P at 1.48 Å, 1 Ho at 2.27 Å
O ×8 at 0.7551 0.4228 0.1565; neighbours 2 P at 1.58 Å
Volume 216.5 Å³ per formula unit, formation energy -1160 kcal/mol

LiGa
Space group Fd-3m (No. 227), 16 atoms in the conventional cell, origin choice 2
Cell: a = 6.176 Å
Li ×8 at 0.3750 0.8750 0.3750; neighbours 10 Ga at 2.67–3.09 Å, 4 Li at 2.67 Å
Ga ×8 at 0.3750 0.3750 0.3750; neighbours 10 Li at 2.67–3.09 Å, 4 Ga at 2.67 Å
Volume 29.4 Å³ per formula unit, formation energy -16 kcal/mol

HoAgTe2
Space group P3m1 (No. 156), 4 atoms in the conventional cell
Cell: a = 4.422 Å, c = 7.259 Å
Ho ×1 at 0.6667 0.3333 0.9858; neighbours 6 Te at 3.01–3.11 Å, 3 Ag at 3.89 Å, 6 Ho at 4.42 Å
Ag ×1 at 0.0000 0.0000 0.3898; neighbours 4 Te at 2.72–2.81 Å, 3 Ho at 3.89 Å
Te ×1 at 0.0000 0.0000 0.7652; neighbours 1 Ag at 2.72 Å, 3 Ho at 3.01 Å
Te ×1 at 0.3333 0.6667 0.2292; neighbours 3 Ag at 2.81 Å, 3 Ho at 3.11 Å
Volume 122.9 Å³ per formula unit, formation energy -98 kcal/mol

TiVW2
Space group Imm2 (No. 44), 8 atoms in the conventional cell
Cell: a = 3.129 Å, b = 4.429 Å, c = 8.847 Å
Ti ×2 at 0.5000 0.5000 0.8740; neighbours 8 W at 2.71–3.09 Å, 4 V at 2.78–3.07 Å, 2 Ti at 3.13 Å
V ×2 at 0.0000 0.5000 0.1339; neighbours 8 W at 2.64–3.19 Å, 4 Ti at 2.78–3.07 Å, 2 V at 3.13 Å
W ×2 at 0.5000 0.0000 0.1173; neighbours 6 W at 2.66–3.18 Å, 4 V at 2.72 Å, 4 Ti at 2.76–3.09 Å
W ×2 at 0.0000 0.0000 0.8748; neighbours 4 V at 2.64–3.19 Å, 6 W at 2.66–3.18 Å, 4 Ti at 2.71 Å
Volume 61.3 Å³ per formula unit, formation energy 2 kcal/mol

SrMg14Bi
Space group P-6m2 (No. 187), 16 atoms in the conventional cell
Cell: a = 6.606 Å, c = 10.503 Å
Sr ×1 at 0.6667 0.3333 0.0000; neighbours 12 Mg at 3.30–3.36 Å
Mg ×3 at 0.6798 0.8399 0.0000; neighbours 10 Mg at 3.17–3.43 Å, 2 Sr at 3.30 Å
Mg ×3 at 0.6563 0.8282 0.5000; neighbours 10 Mg at 3.17–3.41 Å, 2 Bi at 3.30 Å
Mg ×6 at 0.8391 0.1609 0.2591; neighbours 10 Mg at 3.17–3.42 Å, 1 Bi at 3.21 Å, 1 Sr at 3.36 Å
Mg ×2 at 0.3333 0.6667 0.2420; neighbours 12 Mg at 3.22–3.31 Å
Bi ×1 at 0.6667 0.3333 0.5000; neighbours 12 Mg at 3.21–3.30 Å
Volume 396.9 Å³ per formula unit, formation energy 4 kcal/mol

Pr14C14Cl9
Space group Pc (No. 7), 74 atoms in the conventional cell
Cell: a = 7.553 Å, b = 29.224 Å, c = 6.735 Å, β = 104.52 °
Pr ×2 at 0.6092 0.6113 0.0191; neighbours 5 C at 2.38–2.85 Å, 3 Cl at 2.92–3.14 Å
Pr ×2 at 0.2249 0.6048 0.2733; neighbours 5 C at 2.38–2.84 Å, 3 Cl at 2.89–3.16 Å
Pr ×2 at 0.6007 0.8196 0.5100; neighbours 5 C at 2.39–2.70 Å, 3 Cl at 2.85–3.14 Å
Pr ×2 at 0.5321 0.6850 0.5191; neighbours 6 C at 2.56–2.77 Å, 3 Cl at 2.90–3.20 Å
Pr ×2 at 0.1473 0.6714 0.7864; neighbours 4 C at 2.39–2.67 Å, 4 Cl at 2.99–3.79 Å
Pr ×2 at 0.3002 0.5313 0.7722; neighbours 6 C at 2.57–2.77 Å, 3 Cl at 2.88–3.22 Å
Pr ×2 at 0.6850 0.5437 0.5059; neighbours 4 C at 2.40–2.67 Å, 4 Cl at 2.99–3.74 Å
Pr ×2 at 0.6734 0.8872 0.0015; neighbours 5 C at 2.38–2.88 Å, 3 Cl at 2.98–3.15 Å
Pr ×2 at 0.2891 0.8969 0.2614; neighbours 5 C at 2.39–2.71 Å, 3 Cl at 2.87–3.13 Å
Pr ×2 at 0.2165 0.8287 0.7685; neighbours 5 C at 2.38–2.89 Å, 3 Cl at 3.00–3.14 Å
Pr ×2 at 0.3659 0.9689 0.7559; neighbours 6 C at 2.57–2.74 Å, 3 Cl at 2.90–3.25 Å
Pr ×2 at 0.7495 0.9561 0.4905; neighbours 4 C at 2.38–2.68 Å, 4 Cl at 2.96–3.71 Å
Pr ×2 at 0.1436 0.7586 0.2803; neighbours 4 C at 2.38–2.68 Å, 4 Cl at 2.96–3.66 Å
Pr ×2 at 0.5276 0.7475 0.0159; neighbours 6 C at 2.57–2.73 Å, 3 Cl at 2.88–3.24 Å
C ×2 at 0.3566 0.6213 0.6755; neighbours 1 C at 1.34 Å, 5 Pr at 2.41–2.77 Å
C ×2 at 0.4194 0.8802 0.6636; neighbours 1 C at 1.35 Å, 5 Pr at 2.38–2.72 Å
C ×2 at 0.4217 0.5512 0.1692; neighbours 1 C at 1.35 Å, 5 Pr at 2.38–2.73 Å
C ×2 at 0.5426 0.9071 0.6049; neighbours 1 C at 1.35 Å, 5 Pr at 2.38–2.70 Å
C ×2 at 0.3470 0.8090 0.1663; neighbours 1 C at 1.35 Å, 5 Pr at 2.39–2.71 Å
C ×2 at 0.4692 0.8361 0.1073; neighbours 1 C at 1.35 Å, 5 Pr at 2.38–2.72 Å
C ×2 at 0.4024 0.7672 0.6197; neighbours 1 C at 1.35 Å, 5 Pr at 2.39–2.74 Å
C ×2 at 0.4897 0.9487 0.1511; neighbours 1 C at 1.35 Å, 5 Pr at 2.39–2.74 Å
C ×2 at 0.5339 0.4803 0.6178; neighbours 1 C at 1.35 Å, 5 Pr at 2.40–2.85 Å
C ×2 at 0.4118 0.6647 0.1229; neighbours 1 C at 1.35 Å, 5 Pr at 2.38–2.73 Å
C ×2 at 0.2985 0.6961 0.1735; neighbours 1 C at 1.35 Å, 5 Pr at 2.38–2.84 Å
C ×2 at 0.4782 0.5947 0.6164; neighbours 1 C at 1.34 Å, 5 Pr at 2.41–2.77 Å
C ×2 at 0.6014 0.9803 0.1005; neighbours 1 C at 1.35 Å, 5 Pr at 2.38–2.88 Å
C ×2 at 0.2923 0.7354 0.6714; neighbours 1 C at 1.35 Å, 5 Pr at 2.39–2.89 Å
Cl ×2 at 0.8024 0.7441 0.4122; neighbours 5 Pr at 2.85–3.79 Å
Cl ×2 at 0.0302 0.5269 0.3768; neighbours 5 Pr at 2.88–3.74 Å
Cl ×2 at 0.8685 0.6330 0.4093; neighbours 5 Pr at 2.93–3.20 Å
Cl ×2 at 0.9632 0.5836 0.8837; neighbours 5 Pr at 2.93–3.22 Å
Cl ×2 at 0.8630 0.8033 0.9098; neighbours 5 Pr at 2.95–3.24 Å
Cl ×2 at 0.0283 0.9132 0.8623; neighbours 5 Pr at 2.95–3.25 Å
Cl ×2 at 0.8038 0.6906 0.9152; neighbours 5 Pr at 2.88–3.66 Å
Cl ×2 at 0.0895 0.9737 0.3602; neighbours 5 Pr at 2.87–3.71 Å
Cl ×2 at 0.9443 0.8588 0.3859; neighbours 6 Pr at 2.99–3.45 Å
Volume 719.6 Å³ per formula unit, formation energy -1035 kcal/mol